# Relaxed crystal structures (calculated, machine-learned potential, ±0.03 eV per atom)

### CaCu3CrSe4
Space group R3m (No. 160), 27 atoms in the conventional cell
Cell: a = 8.525 Å, c = 8.960 Å
Ca ×3 at 0.0000 0.0000 0.3782; neighbours 7 Se at 2.88–3.16 Å
Cr ×3 at 0.0000 0.0000 0.0001; neighbours 4 Se at 2.41 Å
Cu ×9 at 0.1532 0.3063 0.8382; neighbours 4 Se at 2.46–2.57 Å
Se ×9 at 0.8108 0.6217 0.4585; neighbours 1 Cr at 2.41 Å, 3 Cu at 2.47–2.57 Å, 2 Ca at 2.88–3.11 Å
Se ×3 at 0.0000 0.0000 0.7311; neighbours 1 Cr at 2.41 Å, 3 Cu at 2.46 Å, 1 Ca at 3.16 Å
Volume 188.0 Å³ per formula unit, formation energy -6.13 eV per formula unit
Same arrangement of atoms: BaCu3CrSe4, SrCu3CrSe4

### Ba2CuLa4PtO10
Space group Cmmm (No. 65), 36 atoms in the conventional cell
Cell: a = 9.646 Å, b = 9.712 Å, c = 5.876 Å
Ba ×4 at 0.7500 0.7500 0.5000; neighbours 10 O at 2.94–3.00 Å
La ×4 at 0.0000 0.6757 0.0000; neighbours 8 O at 2.37–2.66 Å
La ×4 at 0.3288 0.5000 0.0000; neighbours 8 O at 2.33–2.62 Å
Cu ×2 at 0.0000 0.0000 0.5000; neighbours 4 O at 1.94 Å
Pt ×2 at 0.0000 0.5000 0.5000; neighbours 4 O at 2.00 Å
O ×4 at 0.2500 0.7500 0.0000; neighbours 4 La at 2.52–2.54 Å, 2 Ba at 2.94 Å
O ×8 at 0.0000 0.8620 0.7396; neighbours 1 Cu at 1.94 Å, 3 La at 2.37–2.62 Å, 2 Ba at 3.00 Å
O ×8 at 0.1443 0.5000 0.7447; neighbours 1 Pt at 2.00 Å, 3 La at 2.33–2.66 Å, 2 Ba at 3.00 Å
Volume 275.2 Å³ per formula unit, formation energy -52.75 eV per formula unit

### MgGa2O4
Space group Cm (No. 8), 84 atoms in the conventional cell
Cell: a = 10.075 Å, b = 5.874 Å, c = 14.243 Å, β = 90.11 °
Mg ×2 at 0.3383 0.0000 0.9582; neighbours 4 O at 1.94–1.97 Å
Mg ×2 at 0.8338 0.0000 0.8323; neighbours 6 O at 2.02–2.06 Å
Mg ×2 at 0.4998 0.0000 0.5003; neighbours 6 O at 2.02–2.05 Å
Mg ×2 at 0.6660 0.0000 0.6670; neighbours 6 O at 2.03–2.06 Å
Mg ×2 at 0.1680 0.0000 0.1680; neighbours 6 O at 2.01–2.06 Å
Mg ×2 at 0.3332 0.0000 0.3340; neighbours 6 O at 2.03–2.07 Å
Ga ×2 at 0.0060 0.0000 0.6208; neighbours 4 O at 1.85–1.89 Å
Ga ×4 at 0.5819 0.2526 0.8324; neighbours 6 O at 1.93–2.02 Å
Ga ×2 at 0.9997 0.0000 0.9955; neighbours 6 O at 1.92–2.05 Å
Ga ×4 at 0.7499 0.7501 0.5006; neighbours 6 O at 1.95–2.01 Å
Ga ×2 at 0.6733 0.0000 0.2912; neighbours 4 O at 1.84–1.88 Å
Ga ×4 at 0.4158 0.7530 0.1682; neighbours 6 O at 1.93–2.05 Å
Ga ×2 at 0.3265 0.0000 0.7117; neighbours 4 O at 1.85–1.90 Å
Ga ×2 at 0.9937 0.0000 0.3783; neighbours 4 O at 1.85–1.91 Å
Ga ×2 at 0.6602 0.0000 0.0406; neighbours 4 O at 1.86–1.93 Å
O ×4 at 0.4290 0.2701 0.9135; neighbours 2 Ga at 1.92 Å, 2 Mg at 1.94–2.02 Å
O ×2 at 0.0033 0.0000 0.7517; neighbours 3 Ga at 1.87–2.01 Å, 1 Mg at 2.06 Å
O ×2 at 0.1541 0.0000 0.9122; neighbours 3 Ga at 1.96–1.98 Å, 1 Mg at 1.97 Å
O ×4 at 0.5916 0.7592 0.5787; neighbours 2 Ga at 1.85–1.95 Å, 2 Mg at 2.02 Å
O ×2 at 0.5039 0.0000 0.7551; neighbours 3 Ga at 1.89–2.01 Å, 1 Mg at 2.06 Å
O ×4 at 0.7410 0.7583 0.7543; neighbours 2 Ga at 1.85–1.95 Å, 2 Mg at 2.03 Å
O ×2 at 0.6712 0.0000 0.4229; neighbours 3 Ga at 1.88–2.00 Å, 1 Mg at 2.05 Å
O ×2 at 0.6624 0.0000 0.9104; neighbours 3 Ga at 1.86–2.02 Å, 1 Mg at 2.06 Å
O ×2 at 0.8278 0.0000 0.5783; neighbours 3 Ga at 1.89–2.00 Å, 1 Mg at 2.06 Å
O ×4 at 0.2575 0.7567 0.2471; neighbours 2 Ga at 1.84–1.95 Å, 2 Mg at 2.03 Å
O ×2 at 0.1714 0.0000 0.4212; neighbours 3 Ga at 1.89–2.01 Å, 1 Mg at 2.05 Å
O ×4 at 0.4082 0.7587 0.4208; neighbours 2 Ga at 1.85–1.96 Å, 2 Mg at 2.03 Å
O ×2 at 0.3404 0.0000 0.0966; neighbours 2 Ga at 1.93 Å, 2 Mg at 1.97–2.01 Å
O ×2 at 0.3286 0.0000 0.5784; neighbours 3 Ga at 1.90–2.00 Å, 1 Mg at 2.05 Å
O ×2 at 0.4975 0.0000 0.2468; neighbours 3 Ga at 1.88–2.01 Å, 1 Mg at 2.07 Å
O ×2 at 0.8410 0.0000 0.0849; neighbours 4 Ga at 1.93–2.05 Å
O ×4 at 0.5747 0.2642 0.0844; neighbours 3 Ga at 1.88–2.02 Å, 1 Mg at 2.05 Å
O ×2 at 0.9949 0.0000 0.2441; neighbours 3 Ga at 1.91–2.00 Å, 1 Mg at 2.06 Å
Volume 70.3 Å³ per formula unit, formation energy -17.90 eV per formula unit